Crystal structures (calculated, ±1.5 kcal/mol per atom)

### U2Al3Si3
Space group Pmmm (No. 47), 8 atoms in the conventional cell
Cell: a = 4.130 Å, b = 4.235 Å, c = 7.971 Å
U ×2 at 0.0000 0.5000 0.7407; neighbours 6 Si at 2.82–2.92 Å, 6 Al at 2.96 Å, 6 U at 3.84–4.24 Å
Al ×2 at 0.5000 0.0000 0.7483; neighbours 4 Si at 2.86–2.90 Å, 2 Al at 2.88 Å, 4 U at 2.96 Å
Al ×1 at 0.0000 0.0000 0.0000; neighbours 4 Al at 2.88 Å, 4 U at 2.96 Å
Si ×1 at 0.0000 0.0000 0.5000; neighbours 4 U at 2.86 Å, 4 Al at 2.86 Å
Si ×1 at 0.5000 0.5000 0.0000; neighbours 4 U at 2.92 Å
Si ×1 at 0.5000 0.5000 0.5000; neighbours 4 U at 2.82 Å, 4 Al at 2.90 Å
Volume 139.4 Å³ per formula unit, formation energy -67 kcal/mol

---

### Ce2Co3Si5
Space group Ibam (No. 72), 40 atoms in the conventional cell
Cell: a = 9.627 Å, b = 11.266 Å, c = 5.632 Å
Ce ×8 at 0.2646 0.8683 0.5000; neighbours 10 Si at 2.88–3.13 Å, 7 Co at 2.99–3.36 Å, 4 Ce at 3.89–4.09 Å
Co ×4 at 0.0000 0.0000 0.7500; neighbours 6 Si at 2.34–2.63 Å, 2 Co at 2.82 Å, 4 Ce at 3.27 Å
Co ×8 at 0.6137 0.1363 0.0000; neighbours 5 Si at 2.29–2.35 Å, 5 Ce at 2.99–3.36 Å
Si ×4 at 0.5000 0.0000 0.7500; neighbours 4 Co at 2.35 Å, 4 Ce at 3.05 Å
Si ×8 at 0.5000 0.2668 0.2500; neighbours 3 Co at 2.31–2.63 Å, 2 Si at 2.49 Å, 4 Ce at 3.07–3.13 Å
Si ×8 at 0.8489 0.1045 0.0000; neighbours 3 Co at 2.29–2.34 Å, 2 Si at 2.49 Å, 4 Ce at 2.88–3.08 Å
Volume 152.7 Å³ per formula unit, formation energy -177 kcal/mol

---

### Ba4SiSb2Se11
Space group Cmc2_1 (No. 36), 72 atoms in the conventional cell
Cell: a = 9.387 Å, b = 25.501 Å, c = 8.687 Å
Ba ×8 at 0.2472 0.2904 0.9993; neighbours 9 Se at 3.34–3.62 Å
Ba ×8 at 0.2541 0.4610 0.7607; neighbours 10 Se at 3.30–3.86 Å
Si ×4 at 0.5000 0.0796 0.5903; neighbours 4 Se at 2.24–2.28 Å
Sb ×4 at 0.0000 0.1491 0.9303; neighbours 3 Se at 2.57 Å
Sb ×4 at 0.5000 0.1446 0.9324; neighbours 5 Se at 2.55–3.09 Å
Se ×4 at 0.5000 0.3839 0.9100; neighbours 1 Se at 2.37 Å, 4 Ba at 3.30–3.45 Å
Se ×4 at 0.5000 0.4455 0.1140; neighbours 2 Se at 2.37–2.40 Å, 4 Ba at 3.56–3.86 Å
Se ×4 at 0.5000 0.4720 0.4818; neighbours 1 Se at 2.40 Å, 4 Ba at 3.36–3.46 Å
Se ×4 at 0.5000 0.2658 0.2718; neighbours 1 Sb at 2.57 Å, 4 Ba at 3.37–3.41 Å
Se ×8 at 0.2825 0.3357 0.6058; neighbours 2 Sb at 2.58–3.09 Å, 3 Ba at 3.36–3.62 Å
Se ×4 at 0.5000 0.2318 0.7894; neighbours 1 Sb at 2.55 Å, 4 Ba at 3.34–3.47 Å
Se ×8 at 0.1911 0.4000 0.2398; neighbours 1 Si at 2.28 Å, 1 Sb at 2.70 Å, 2 Ba at 3.53–3.60 Å
Se ×4 at 0.5000 0.1250 0.3690; neighbours 1 Si at 2.24 Å, 4 Ba at 3.37 Å
Se ×4 at 0.0000 0.4943 0.5164; neighbours 1 Si at 2.27 Å, 4 Ba at 3.30–3.45 Å
Volume 519.9 Å³ per formula unit, formation energy -548 kcal/mol


Crystal structure (±0.03 eV per atom)

### K5Se3
Space group I4/m (No. 87), 32 atoms in the conventional cell
Cell: a = 12.754 Å, c = 5.997 Å
K ×8 at 0.0880 0.2159 0.0000
K ×8 at 0.2751 0.4074 0.0000
K ×4 at 0.0000 0.5000 0.7500
Se ×8 at 0.1563 0.3456 0.5000
Se ×4 at 0.0000 0.0000 0.7039
Volume 243.8 Å³ per formula unit, formation energy -9.89 eV per formula unit